Crystal structures (calculated, ±1.2 kcal/mol per atom)

### V4OF11
Space group C2 (No. 5), 64 atoms in the conventional cell
Cell: a = 9.373 Å, b = 5.088 Å, c = 17.075 Å, β = 103.26 °
V ×4 at 0.3103 0.0617 0.9360
V ×4 at 0.8115 0.0615 0.4373
V ×4 at 0.5489 0.5737 0.1838
V ×4 at 0.5645 0.0626 0.6879
O ×4 at 0.6115 0.6506 0.8709
F ×4 at 0.3942 0.3674 0.9008
F ×4 at 0.6219 0.1730 0.3768
F ×2 at 0.5000 0.9513 0.0000
F ×4 at 0.8994 0.3749 0.4023
F ×4 at 0.3422 0.8671 0.8460
F ×4 at 0.7240 0.2558 0.9737
F ×4 at 0.7218 0.7496 0.4717
F ×4 at 0.5326 0.7519 0.2798
F ×2 at 0.5000 0.4516 0.5000
F ×4 at 0.8462 0.8781 0.3464
F ×4 at 0.5165 0.2496 0.7760
F ×4 at 0.2494 0.4609 0.7523
Volume 198.1 Å³ per formula unit, formation energy -1140 kcal/mol

### La3Os2O10
Space group C2/m (No. 12), 30 atoms in the conventional cell
Cell: a = 7.862 Å, b = 7.947 Å, c = 6.916 Å, β = 115.89 °
La ×2 at 0.5000 0.0000 0.5000
La ×4 at 0.5000 0.7434 0.0000
Os ×4 at 0.8677 0.0000 0.3221
O ×4 at 0.1772 0.0000 0.9775
O ×4 at 0.4038 0.0000 0.7837
O ×8 at 0.3598 0.2619 0.2892
O ×4 at 0.1400 0.0000 0.3945
Volume 194.4 Å³ per formula unit, formation energy -859 kcal/mol

### Zn3Bi2Ge3O12
Space group Ia-3d (No. 230), 160 atoms in the conventional cell
Cell: a = 12.546 Å
Zn ×24 at 0.1250 0.5000 0.7500
Ge ×24 at 0.2500 0.6250 0.5000
Bi ×16 at 0.2500 0.2500 0.2500
O ×96 at 0.0828 0.6848 0.7180
Volume 246.8 Å³ per formula unit, formation energy -689 kcal/mol

### CsMg6Bi
Space group Amm2 (No. 38), 16 atoms in the conventional cell
Cell: a = 5.084 Å, b = 6.171 Å, c = 18.131 Å
Cs ×2 at 0.0000 0.5000 0.7080
Mg ×4 at 0.0000 0.7519 0.9281
Mg ×4 at 0.5000 0.2606 0.5420
Mg ×2 at 0.5000 0.5000 0.8868
Mg ×2 at 0.5000 0.0000 0.8898
Bi ×2 at 0.0000 0.0000 0.5752
Volume 284.4 Å³ per formula unit, formation energy 7 kcal/mol